Crystal structures (computed, machine-learned potential, ±3 kJ/mol per atom)

### Mn3FeO8
Space group R-3m (No. 166), 36 atoms in the conventional cell
Cell: a = 5.673 Å, c = 13.738 Å
Mn ×9 at 0.6667 0.8333 0.3333; neighbours 6 O at 1.90 Å
Fe ×3 at 0.3333 0.6667 0.1667; neighbours 6 O at 1.88 Å
O ×6 at 0.3333 0.6667 0.4039; neighbours 3 Mn at 1.90 Å
O ×18 at 0.4817 0.5183 0.2536; neighbours 1 Fe at 1.88 Å, 2 Mn at 1.90 Å
Volume 127.6 Å³ per formula unit, formation energy -1852 kJ/mol

---

### MnFe2O4
Space group Imma (No. 74), 28 atoms in the conventional cell
Cell: a = 5.954 Å, b = 5.984 Å, c = 8.473 Å
Mn ×4 at 0.2500 0.7500 0.2500; neighbours 6 O at 2.11–2.14 Å
Fe ×4 at 0.5000 0.7500 0.8688; neighbours 4 O at 1.88–1.92 Å
Fe ×4 at 0.5000 0.0000 0.5000; neighbours 6 O at 2.00–2.05 Å
O ×8 at 0.5000 0.9983 0.2635; neighbours 2 Fe at 1.88–2.00 Å, 2 Mn at 2.11 Å
O ×8 at 0.2655 0.7500 0.5019; neighbours 3 Fe at 1.92–2.05 Å, 1 Mn at 2.14 Å
Volume 75.5 Å³ per formula unit, formation energy -1226 kJ/mol

---

### Mn4FeO8
Space group C2/m (No. 12), 26 atoms in the conventional cell
Cell: a = 10.298 Å, b = 5.699 Å, c = 6.039 Å, β = 123.42 °
Mn ×2 at 0.0000 0.5000 0.5000; neighbours 6 O at 2.12–2.24 Å
Mn ×2 at 0.5000 0.5000 0.0000; neighbours 6 O at 1.95–2.21 Å
Mn ×4 at 0.2500 0.7500 0.0000; neighbours 6 O at 1.90–1.91 Å
Fe ×2 at 0.0000 0.5000 0.0000; neighbours 6 O at 1.99–2.03 Å
O ×4 at 0.2358 0.5000 0.1936; neighbours 2 Mn at 1.90 Å, 1 Fe at 2.03 Å
O ×8 at 0.4725 0.2557 0.1962; neighbours 3 Mn at 1.91–2.24 Å, 1 Fe at 1.99 Å
O ×4 at 0.2561 0.0000 0.2152; neighbours 4 Mn at 1.91–2.21 Å
Volume 147.9 Å³ per formula unit, formation energy -2290 kJ/mol

---

### MnFeO3
Space group Ibca (No. 73), 80 atoms in the conventional cell
Cell: a = 9.355 Å, b = 9.365 Å, c = 9.410 Å
Mn ×8 at 0.0000 0.2500 0.2828; neighbours 6 O at 1.86–2.23 Å
Mn ×8 at 0.7500 0.2167 0.0000; neighbours 6 O at 1.91–2.21 Å
Fe ×8 at 0.5000 0.0000 0.0000; neighbours 6 O at 1.98–2.04 Å
Fe ×8 at 0.2894 0.5000 0.7500; neighbours 6 O at 1.94–2.11 Å
O ×16 at 0.4195 0.3654 0.8574; neighbours 2 Mn at 1.86–2.21 Å, 2 Fe at 1.99–2.02 Å
O ×16 at 0.1365 0.3582 0.4073; neighbours 2 Mn at 1.91–2.01 Å, 2 Fe at 2.04–2.11 Å
O ×16 at 0.8538 0.4150 0.3729; neighbours 2 Fe at 1.94–1.98 Å, 2 Mn at 1.97–2.23 Å
Volume 51.5 Å³ per formula unit, formation energy -904 kJ/mol

---

### MnFe2O3
Space group Imm2 (No. 44), 12 atoms in the conventional cell
Cell: a = 4.410 Å, b = 9.116 Å, c = 3.050 Å
Mn ×2 at 0.5000 0.5000 0.4745; neighbours 6 O at 2.18–2.22 Å
Fe ×4 at 0.5000 0.8320 0.5101; neighbours 6 O at 2.04–2.25 Å
O ×2 at 0.5000 0.0000 0.0495; neighbours 4 Fe at 2.08–2.25 Å, 2 Mn at 2.22 Å
O ×4 at 0.0000 0.8285 0.4778; neighbours 4 Fe at 2.04–2.21 Å, 2 Mn at 2.18 Å
Volume 61.3 Å³ per formula unit, formation energy -925 kJ/mol

---

### MnFeO4
Space group P2/c (No. 13), 12 atoms in the conventional cell
Cell: a = 4.326 Å, b = 5.413 Å, c = 4.757 Å, β = 91.99 °
Mn ×2 at 0.0000 0.8579 0.2500; neighbours 6 O at 1.87–1.90 Å
Fe ×2 at 0.5000 0.3440 0.2500; neighbours 6 O at 1.83–2.00 Å
O ×4 at 0.2317 0.1115 0.4270; neighbours 2 Mn at 1.87 Å, 1 Fe at 1.93 Å
O ×4 at 0.2651 0.6194 0.4244; neighbours 2 Fe at 1.83–2.00 Å, 1 Mn at 1.90 Å
Volume 55.7 Å³ per formula unit, formation energy -881 kJ/mol